Relaxed crystal structures (computed, ±4 kJ/mol per atom)

Mg5TaB3O12
Space group Pnma (No. 62), 84 atoms in the conventional cell
Cell: a = 9.323 Å, b = 9.385 Å, c = 9.282 Å
Mg ×8 at 0.6241 0.0848 0.4276; neighbours 6 O at 2.03–2.17 Å
Mg ×8 at 0.9019 0.5752 0.3198; neighbours 6 O at 2.00–2.17 Å
Mg ×4 at 0.6023 0.7500 0.8074; neighbours 6 O at 2.03–2.15 Å
Ta ×4 at 0.5998 0.7500 0.4117; neighbours 7 O at 1.89–2.37 Å
B ×4 at 0.6794 0.7500 0.1294; neighbours 3 O at 1.35–1.41 Å
B ×8 at 0.6726 0.0893 0.1256; neighbours 3 O at 1.35–1.41 Å
O ×4 at 0.5373 0.7500 0.1638; neighbours 1 B at 1.36 Å, 2 Mg at 2.08 Å, 1 Ta at 2.37 Å
O ×4 at 0.7361 0.7500 0.9958; neighbours 1 B at 1.35 Å, 3 Mg at 2.12–2.15 Å
O ×4 at 0.7636 0.7500 0.2552; neighbours 1 B at 1.41 Å, 1 Ta at 2.11 Å, 2 Mg at 2.17 Å
O ×8 at 0.5277 0.0890 0.1280; neighbours 1 B at 1.35 Å, 2 Mg at 2.00–2.03 Å
O ×8 at 0.7517 0.0833 0.2507; neighbours 1 B at 1.38 Å, 3 Mg at 2.03–2.14 Å
O ×8 at 0.7573 0.5942 0.4914; neighbours 1 B at 1.41 Å, 2 Mg at 2.09–2.17 Å, 1 Ta at 2.20 Å
O ×4 at 0.0209 0.7500 0.8968; neighbours 1 Ta at 1.92 Å, 3 Mg at 2.04–2.08 Å
O ×8 at 0.9905 0.5835 0.1192; neighbours 1 Ta at 1.89 Å, 3 Mg at 2.04–2.07 Å
Volume 203.0 Å³ per formula unit, formation energy -6193 kJ/mol

MgTbB5O10
Space group P2_1/c (No. 14), 68 atoms in the conventional cell
Cell: a = 8.542 Å, b = 7.551 Å, c = 12.273 Å, β = 130.64 °
Tb ×4 at 0.5521 0.1865 0.7373; neighbours 10 O at 2.27–2.90 Å
Mg ×4 at 0.9747 0.9090 0.8729; neighbours 6 O at 2.05–2.32 Å
B ×4 at 0.5892 0.8274 0.6064; neighbours 4 O at 1.46–1.48 Å
B ×4 at 0.8449 0.5773 0.7605; neighbours 4 O at 1.46–1.49 Å
B ×4 at 0.0217 0.8106 0.5881; neighbours 3 O at 1.36 Å
B ×4 at 0.7756 0.4685 0.0536; neighbours 4 O at 1.45–1.50 Å
B ×4 at 0.6544 0.5982 0.4978; neighbours 3 O at 1.34–1.39 Å
O ×4 at 0.1860 0.9120 0.6946; neighbours 2 B at 1.37–1.46 Å, 1 Tb at 2.48 Å
O ×4 at 0.8247 0.8715 0.5085; neighbours 2 B at 1.36–1.50 Å, 1 Tb at 2.65 Å
O ×4 at 0.5905 0.3944 0.9153; neighbours 2 B at 1.47–1.48 Å, 2 Tb at 2.53–2.62 Å
O ×4 at 0.7000 0.7124 0.7339; neighbours 2 B at 1.47 Å, 1 Mg at 2.32 Å, 1 Tb at 2.41 Å
O ×4 at 0.0765 0.6488 0.5732; neighbours 1 B at 1.36 Å, 2 Mg at 2.05–2.07 Å, 1 Tb at 2.44 Å
O ×4 at 0.5250 0.7733 0.9819; neighbours 2 B at 1.39–1.46 Å, 1 Tb at 2.41 Å
O ×4 at 0.0504 0.6513 0.8687; neighbours 2 B at 1.45 Å, 1 Mg at 2.06 Å
O ×4 at 0.8156 0.5342 0.6301; neighbours 2 B at 1.36–1.49 Å, 1 Mg at 2.05 Å
O ×4 at 0.6169 0.9525 0.8778; neighbours 1 B at 1.34 Å, 2 Tb at 2.27–2.34 Å
O ×4 at 0.7334 0.9736 0.6477; neighbours 2 B at 1.48 Å, 1 Mg at 2.17 Å, 1 Tb at 2.90 Å
Volume 150.2 Å³ per formula unit, formation energy -4984 kJ/mol

MgTh4B8O20
Space group C2 (No. 5), 66 atoms in the conventional cell
Cell: a = 11.485 Å, b = 7.079 Å, c = 10.014 Å, β = 102.06 °
Th ×4 at 0.1850 0.7995 0.5597; neighbours 8 O at 2.34–2.60 Å
Th ×4 at 0.8287 0.1906 0.9500; neighbours 8 O at 2.37–2.71 Å
Mg ×2 at 0.0000 0.5314 0.0000; neighbours 4 O at 2.01–2.13 Å
B ×4 at 0.0208 0.2118 0.2509; neighbours 3 O at 1.37 Å
B ×4 at 0.8615 0.3009 0.3874; neighbours 3 O at 1.36 Å
B ×4 at 0.1585 0.7184 0.1301; neighbours 3 O at 1.34–1.40 Å
B ×4 at 0.9739 0.7789 0.2451; neighbours 3 O at 1.36–1.39 Å
O ×4 at 0.9603 0.3098 0.3326; neighbours 2 B at 1.36 Å
O ×4 at 0.9567 0.7152 0.8445; neighbours 2 B at 1.39 Å, 1 Mg at 2.01 Å
O ×4 at 0.8125 0.5519 0.9250; neighbours 1 B at 1.37 Å, 1 Mg at 2.13 Å, 2 Th at 2.45–2.57 Å
O ×4 at 0.1802 0.4614 0.5615; neighbours 1 B at 1.37 Å, 2 Th at 2.39–2.44 Å
O ×4 at 0.6970 0.6366 0.5939; neighbours 1 B at 1.38 Å, 2 Th at 2.41–2.53 Å
O ×4 at 0.2777 0.3734 0.8816; neighbours 1 B at 1.34 Å, 2 Th at 2.38–2.62 Å
O ×4 at 0.1461 0.7569 0.7899; neighbours 1 B at 1.36 Å, 2 Th at 2.40–2.46 Å
O ×4 at 0.8577 0.2409 0.7242; neighbours 1 B at 1.38 Å, 2 Th at 2.34–2.38 Å
O ×4 at 0.0263 0.0964 0.8566; neighbours 1 B at 1.37 Å, 2 Th at 2.37–2.71 Å
O ×4 at 0.9777 0.8268 0.6236; neighbours 1 B at 1.36 Å, 2 Th at 2.34–2.60 Å
Volume 398.1 Å³ per formula unit, formation energy -9853 kJ/mol